# Relaxed crystal structures (computed, machine-learned potential, ±0.05 eV per atom)

### Na8Ca2Sc2Si3S3O24
Space group P1 (No. 1), 126 atoms in the conventional cell
Cell: a = 9.044 Å, b = 9.128 Å, c = 22.525 Å, α = 88.62 °, β = 87.32 °, γ = 60.68 °
Na: neighbours 4 to 8 O at 2.23–3.00 Å
Ca: neighbours 6 to 7 O at 2.16–2.72 Å
Sc: neighbours 5 to 6 O at 1.93–2.51 Å
Si: neighbours 4 O at 1.59–1.67 Å
S: neighbours 4 O at 1.45–1.49 Å
O: neighbours 0 to 1 Si at 1.59–1.67 Å, 0 to 1 Ca at 2.16–2.72 Å, 1 to 4 Na at 2.23–3.00 Å, 0 to 1 S at 1.45–1.49 Å, 0 to 1 Sc at 1.93–2.51 Å
Volume 539.8 Å³ per formula unit, formation energy -110.10 eV per formula unit

---

### Rb4HfS4O17
Space group P2_12_12_1 (No. 19), 104 atoms in the conventional cell
Cell: a = 9.564 Å, b = 12.249 Å, c = 14.983 Å
Rb ×4 at 0.9017 0.2395 0.7903
Rb ×4 at 0.4986 0.9669 0.7356
Rb ×4 at 0.8162 0.4802 0.5733
Rb ×4 at 0.8133 0.9420 0.5393
Hf ×4 at 0.7421 0.7439 0.8746
S ×4 at 0.3920 0.7245 0.9127
S ×4 at 0.8339 0.9582 0.8352
S ×4 at 0.8373 0.5277 0.8490
S ×4 at 0.6639 0.7213 0.6496
O ×4 at 0.5429 0.7481 0.9319
O ×4 at 0.3176 0.7603 0.9966
O ×4 at 0.3718 0.6092 0.9000
O ×4 at 0.3428 0.7925 0.8404
O ×4 at 0.9128 0.8508 0.8335
O ×4 at 0.6985 0.9188 0.8775
O ×4 at 0.8092 0.9989 0.7463
O ×4 at 0.9009 0.0365 0.8932
O ×4 at 0.9102 0.6358 0.8340
O ×4 at 0.6991 0.5702 0.8852
O ×4 at 0.8148 0.4703 0.7661
O ×4 at 0.9067 0.4623 0.9155
O ×4 at 0.6589 0.7423 0.7513
O ×4 at 0.5949 0.6174 0.6344
O ×4 at 0.5909 0.8125 0.6086
O ×4 at 0.8120 0.7189 0.6251
O ×4 at 0.6756 0.3120 0.9520
Volume 438.8 Å³ per formula unit, formation energy -52.10 eV per formula unit

---

### BaZn2N2
Space group P-3m1 (No. 164), 5 atoms in the conventional cell
Cell: a = 3.600 Å, c = 6.532 Å
Ba ×1 at 0.0000 0.0000 0.5000
Zn ×2 at 0.6667 0.3333 0.1214
N ×2 at 0.6667 0.3333 0.7889
Volume 73.3 Å³ per formula unit, formation energy -1.54 eV per formula unit

---

### Tm3Co8Sn4
Space group P6_3mc (No. 186), 30 atoms in the conventional cell
Cell: a = 8.763 Å, c = 7.438 Å
Tm ×6 at 0.5232 0.4768 0.2154
Co ×2 at 0.3333 0.6667 0.3579
Co ×6 at 0.9004 0.0996 0.2496
Co ×6 at 0.1623 0.8377 0.0578
Co ×2 at 0.0000 0.0000 0.0020
Sn ×2 at 0.3333 0.6667 0.0115
Sn ×6 at 0.1727 0.8273 0.4317
Volume 247.3 Å³ per formula unit, formation energy -5.61 eV per formula unit